# Relaxed crystal structures (calculated, ±0.7 kcal/mol per atom)

AgCa10P7O28
Space group R3c (No. 161), 276 atoms in the conventional cell
Cell: a = 10.389 Å, c = 37.138 Å
Ca ×6; neighbours 6 O at 2.24–2.26 Å
Ca ×18; neighbours 8 O at 2.32–2.97 Å
Ca ×18; neighbours 8 O at 2.33–2.78 Å
Ca ×18; neighbours 9 O at 2.38–3.01 Å
Ag ×6; neighbours 3 O at 2.43 Å
P ×6; neighbours 4 O at 1.54 Å
P ×18; neighbours 4 O at 1.53 Å
P ×18; neighbours 4 O at 1.52–1.55 Å
O ×6; neighbours 1 P at 1.54 Å, 3 Ca at 2.49 Å
O ×18; neighbours 1 P at 1.54 Å, 3 Ca at 2.36–3.01 Å
O ×18; neighbours 1 P at 1.54 Å, 3 Ca at 2.26–2.42 Å
O ×18; neighbours 1 P at 1.53 Å, 3 Ca at 2.38–2.67 Å
O ×18; neighbours 1 P at 1.53 Å, 3 Ca at 2.38–2.57 Å
O ×18; neighbours 1 P at 1.53 Å, 3 Ca at 2.32–2.78 Å
O ×18; neighbours 1 P at 1.54 Å, 3 Ca at 2.33–2.49 Å
O ×18; neighbours 1 P at 1.55 Å, 3 Ca at 2.24–2.47 Å
O ×18; neighbours 1 P at 1.52 Å, 3 Ca at 2.40–2.97 Å
O ×18; neighbours 1 P at 1.55 Å, 1 Ag at 2.43 Å, 2 Ca at 2.46–2.65 Å
Volume 578.5 Å³ per formula unit, formation energy -3355 kcal/mol

---

Ag3CaP3O13
Space group P2_1/m (No. 11), 40 atoms in the conventional cell
Cell: a = 7.581 Å, b = 6.363 Å, c = 10.578 Å, β = 101.50 °
Ca ×2; neighbours 7 O at 2.24–3.14 Å
Ag ×2; neighbours 6 O at 1.98–2.62 Å
Ag ×2; neighbours 6 O at 1.95–2.65 Å
Ag ×2; neighbours 6 O at 1.99–2.54 Å
P ×2; neighbours 4 O at 1.48–1.58 Å
P ×2; neighbours 4 O at 1.51–1.55 Å
P ×2; neighbours 4 O at 1.48–1.55 Å
O ×2; neighbours 1 P at 1.55 Å, 2 Ag at 2.02–2.62 Å
O ×4; neighbours 1 P at 1.56 Å, 1 Ag at 2.02 Å, 1 Ca at 2.40 Å
O ×2; neighbours 1 P at 1.55 Å, 1 Ag at 1.95 Å
O ×4; neighbours 1 P at 1.55 Å, 1 Ag at 1.99 Å, 1 Ca at 2.35 Å
O ×2; neighbours 1 P at 1.58 Å, 2 Ag at 1.98–2.65 Å
O ×2; neighbours 3 Ag at 1.99 Å, 1 Ca at 3.14 Å
O ×2; neighbours 1 P at 1.48 Å, 2 Ag at 2.50 Å
O ×4; neighbours 1 P at 1.54 Å, 1 Ag at 2.02 Å
O ×2; neighbours 1 P at 1.48 Å, 1 Ca at 2.24 Å
O ×2; neighbours 1 P at 1.51 Å, 1 Ca at 2.39 Å, 2 Ag at 2.54 Å
Volume 250.0 Å³ per formula unit, formation energy -753 kcal/mol

---

Ag2CaPrO6
Space group Pmn2_1 (No. 31), 20 atoms in the conventional cell
Cell: a = 7.101 Å, b = 6.556 Å, c = 5.528 Å
Ca ×2; neighbours 8 O at 2.36–2.84 Å
Pr ×2; neighbours 8 O at 2.20–2.69 Å
Ag ×4; neighbours 6 O at 1.97–2.64 Å
O ×2; neighbours 2 Ag at 2.01 Å, 1 Pr at 2.33 Å, 1 Ca at 2.37 Å
O ×4; neighbours 2 Ag at 2.00–2.64 Å, 1 Pr at 2.20 Å, 2 Ca at 2.46–2.84 Å
O ×4; neighbours 2 Ag at 1.97–2.56 Å, 1 Ca at 2.38 Å, 2 Pr at 2.47–2.69 Å
O ×2; neighbours 2 Ag at 2.01 Å, 1 Pr at 2.33 Å, 1 Ca at 2.36 Å
Volume 128.7 Å³ per formula unit, formation energy -362 kcal/mol

---

Ag4CaRu4O12
Space group Imm2 (No. 44), 42 atoms in the conventional cell
Cell: a = 7.361 Å, b = 7.382 Å, c = 10.428 Å
Ca ×2; neighbours 6 O at 2.21 Å
Ag ×4; neighbours 3 O at 2.45–2.47 Å
Ag ×4; neighbours 3 O at 2.45 Å
Ru ×4; neighbours 6 O at 1.85–2.16 Å
Ru ×4; neighbours 6 O at 1.85–2.17 Å
O ×8; neighbours 2 Ru at 1.85 Å
O ×2; neighbours 2 Ru at 2.15 Å, 1 Ca at 2.21 Å, 2 Ag at 2.47 Å
O ×8; neighbours 2 Ru at 2.16 Å, 1 Ca at 2.21 Å, 2 Ag at 2.45 Å
O ×2; neighbours 2 Ru at 1.85 Å
O ×2; neighbours 2 Ru at 2.17 Å, 1 Ca at 2.21 Å, 2 Ag at 2.45 Å
O ×2; neighbours 2 Ru at 1.85 Å
Volume 283.3 Å³ per formula unit, formation energy -288 kcal/mol

---

Ag4CaRu4O12
Space group Cm (No. 8), 42 atoms in the conventional cell
Cell: a = 12.563 Å, b = 7.223 Å, c = 7.134 Å, β = 124.40 °
Ca ×2; neighbours 6 O at 2.31–2.51 Å
Ag ×4; neighbours 3 O at 2.27–2.38 Å, 2 Ag at 2.69–2.72 Å
Ag ×2; neighbours 5 O at 2.41–2.69 Å
Ag ×2; neighbours 5 O at 2.30–2.70 Å, 2 Ag at 2.72 Å
Ru ×4; neighbours 6 O at 1.84–2.04 Å
Ru ×2; neighbours 6 O at 1.79–2.03 Å
Ru ×2; neighbours 6 O at 1.79–2.06 Å
O ×4; neighbours 2 Ru at 1.96–1.99 Å, 1 Ca at 2.51 Å, 1 Ag at 2.70 Å
O ×4; neighbours 2 Ru at 2.00–2.03 Å, 2 Ag at 2.27–2.30 Å
O ×4; neighbours 2 Ru at 2.04–2.06 Å, 2 Ag at 2.27–2.60 Å, 1 Ca at 2.31 Å
O ×2; neighbours 2 Ru at 1.84 Å, 1 Ag at 2.38 Å
O ×4; neighbours 2 Ru at 1.91–1.93 Å, 1 Ag at 2.41 Å
O ×2; neighbours 2 Ru at 1.98 Å, 2 Ag at 2.38 Å, 1 Ca at 2.43 Å
O ×2; neighbours 2 Ru at 1.79 Å
O ×2; neighbours 2 Ru at 1.89 Å, 1 Ca at 2.38 Å, 1 Ag at 2.69 Å
Volume 267.1 Å³ per formula unit, formation energy -387 kcal/mol

---

Ag8CaSi2O8
Space group P1 (No. 1), 19 atoms in the conventional cell
Cell: a = 5.784 Å, b = 6.460 Å, c = 8.612 Å, α = 96.03 °, β = 104.31 °, γ = 93.95 °
Ca ×1; neighbours 5 O at 2.32–2.41 Å
Si ×1; neighbours 4 O at 1.63–1.66 Å
Si ×1; neighbours 4 O at 1.61–1.66 Å
Ag ×1; neighbours 2 O at 2.22–2.32 Å, 1 Ag at 2.68 Å
Ag ×1; neighbours 2 O at 2.12–2.14 Å
Ag ×1; neighbours 4 O at 2.14–2.74 Å
Ag ×1; neighbours 2 O at 2.33–2.36 Å, 1 Ag at 2.71 Å
Ag ×1; neighbours 2 O at 2.22–2.44 Å, 2 Ag at 2.68–2.71 Å
Ag ×1; neighbours 2 O at 2.10–2.21 Å
Ag ×1; neighbours 2 O at 2.46 Å
Ag ×1; neighbours 4 O at 2.22–2.64 Å
O ×1; neighbours 1 Si at 1.63 Å, 1 Ag at 2.10 Å, 1 Ca at 2.33 Å
O ×1; neighbours 1 Si at 1.64 Å, 4 Ag at 2.21–2.53 Å
O ×1; neighbours 1 Si at 1.66 Å, 3 Ag at 2.14–2.74 Å, 1 Ca at 2.34 Å
O ×1; neighbours 1 Si at 1.64 Å, 3 Ag at 2.12–2.47 Å
O ×1; neighbours 1 Si at 1.63 Å, 3 Ag at 2.22–2.46 Å
O ×1; neighbours 1 Si at 1.61 Å, 2 Ag at 2.22–2.64 Å, 1 Ca at 2.32 Å
O ×1; neighbours 1 Si at 1.65 Å, 2 Ag at 2.14–2.33 Å, 1 Ca at 2.41 Å
O ×1; neighbours 1 Si at 1.66 Å, 2 Ag at 2.22–2.25 Å, 1 Ca at 2.35 Å
Volume 308.6 Å³ per formula unit, formation energy -570 kcal/mol

---

Ag2Ca3Si3O12
Space group Ia-3d (No. 230), 160 atoms in the conventional cell
Cell: a = 12.225 Å
Ca ×24; neighbours 8 O at 2.39–2.48 Å
Si ×24; neighbours 4 O at 1.64 Å
Ag ×16; neighbours 6 O at 2.13 Å
O ×96; neighbours 1 Si at 1.64 Å, 1 Ag at 2.13 Å, 2 Ca at 2.39–2.48 Å
Volume 228.4 Å³ per formula unit, formation energy -1114 kcal/mol

---

AgCa2TaO6
Space group P2_1/m (No. 11), 20 atoms in the conventional cell
Cell: a = 5.839 Å, b = 7.489 Å, c = 5.946 Å, β = 102.27 °
Ca ×2; neighbours 8 O at 2.38–2.64 Å
Ca ×2; neighbours 6 O at 2.29–2.53 Å
Ta ×2; neighbours 6 O at 1.94–2.02 Å
Ag ×2; neighbours 4 O at 1.99–2.03 Å
O ×4; neighbours 1 Ag at 1.99 Å, 1 Ta at 2.02 Å, 2 Ca at 2.38–2.64 Å
O ×4; neighbours 1 Ta at 1.94 Å, 3 Ca at 2.29–2.53 Å
O ×2; neighbours 2 Ta at 1.97 Å, 2 Ca at 2.31–2.56 Å
O ×2; neighbours 2 Ag at 2.03 Å, 2 Ca at 2.29–2.38 Å
Volume 127.0 Å³ per formula unit, formation energy -573 kcal/mol

# Relaxed crystal structures (±5 kJ/mol per atom)

### Ag2CaV4O12
Space group P4/nbm (No. 125), 38 atoms in the conventional cell, origin choice 2
Cell: a = 10.411 Å, c = 4.939 Å
Ca ×2 at 0.2500 0.2500 0.5000
V ×8 at 0.9728 0.2500 0.0000
Ag ×4 at 0.0000 0.0000 0.5000
O ×16 at 0.1852 0.0615 0.2416
O ×8 at 0.8714 0.1286 0.1473
Volume 267.7 Å³ per formula unit, formation energy -4045 kJ/mol

### AgCa2WO6
Space group P-1 (No. 2), 20 atoms in the conventional cell
Cell: a = 5.569 Å, b = 5.898 Å, c = 7.611 Å, α = 90.18 °, β = 90.96 °, γ = 95.80 °
Ca ×2 at 0.9750 0.9312 0.2514
Ca ×2 at 0.4944 0.4375 0.2450
Ag ×1 at 0.5000 0.0000 0.0000
Ag ×1 at 0.0000 0.5000 0.5000
W ×1 at 0.5000 0.0000 0.5000
W ×1 at 0.0000 0.5000 0.0000
O ×2 at 0.6369 0.7339 0.4308
O ×2 at 0.8312 0.2083 0.0603
O ×2 at 0.1972 0.8270 0.5505
O ×2 at 0.2761 0.3497 0.9536
O ×2 at 0.1089 0.5523 0.2393
O ×2 at 0.3845 0.0507 0.2621
Volume 124.3 Å³ per formula unit, formation energy -2245 kJ/mol

### Ag4CaY4O12
Space group P1 (No. 1), 21 atoms in the conventional cell
Cell: a = 6.133 Å, b = 6.851 Å, c = 7.078 Å, α = 94.20 °, β = 107.50 °, γ = 91.81 °
Ca ×1 at 0.8885 0.3681 0.3319
Y ×1 at 0.0151 0.7591 0.0957
Y ×1 at 0.4223 0.2283 0.4455
Y ×1 at 0.5618 0.7118 0.5303
Y ×1 at 0.9696 0.2389 0.8481
Ag ×1 at 0.1354 0.6357 0.6583
Ag ×1 at 0.5115 0.4998 0.9898
Ag ×1 at 0.5193 0.0048 0.9991
Ag ×1 at 0.9887 0.9656 0.4837
O ×1 at 0.7208 0.4248 0.5926
O ×1 at 0.1871 0.5283 0.9505
O ×1 at 0.8568 0.0656 0.0850
O ×1 at 0.2591 0.9168 0.3803
O ×1 at 0.2566 0.5128 0.3892
O ×1 at 0.8313 0.4610 0.0252
O ×1 at 0.1818 0.9531 0.9182
O ×1 at 0.7280 0.0243 0.5934
O ×1 at 0.1503 0.2204 0.6016
O ×1 at 0.5846 0.7485 0.8698
O ×1 at 0.4833 0.2611 0.1408
O ×1 at 0.8076 0.7210 0.3409
Volume 282.4 Å³ per formula unit, formation energy -4318 kJ/mol

### CaAgP
Space group P-62m (No. 189), 9 atoms in the conventional cell
Cell: a = 7.009 Å, c = 4.151 Å
Ca ×3 at 0.5880 0.0000 0.0000
Ag ×3 at 0.2509 0.0000 0.5000
P ×1 at 0.0000 0.0000 0.0000
P ×2 at 0.3333 0.6667 0.5000
Volume 58.9 Å³ per formula unit, formation energy -237 kJ/mol

### Ca2PdAg
Space group Fm-3m (No. 225), 16 atoms in the conventional cell
Cell: a = 7.175 Å
Ca ×8 at 0.7500 0.7500 0.7500
Ag ×4 at 0.0000 0.0000 0.0000
Pd ×4 at 0.5000 0.0000 0.0000
Volume 92.4 Å³ per formula unit, formation energy -161 kJ/mol

### Ca2PdAg
Space group P4/mmm (No. 123), 4 atoms in the conventional cell
Cell: a = 5.049 Å, c = 3.622 Å
Ca ×2 at 0.0000 0.5000 0.5000
Ag ×1 at 0.0000 0.0000 0.0000
Pd ×1 at 0.5000 0.5000 0.0000
Volume 92.3 Å³ per formula unit, formation energy -158 kJ/mol